# Crystal structures (computed, from a machine-learned potential, ±0.05 eV per atom)

RbMnAs
Space group P4/nmm (No. 129), 6 atoms in the conventional cell, origin choice 2
Cell: a = 4.454 Å, c = 8.050 Å
Rb ×2 at 0.7500 0.7500 0.6446; neighbours 5 As at 3.46–3.76 Å, 4 Mn at 3.63 Å, 8 Rb at 3.92–4.45 Å
Mn ×2 at 0.2500 0.7500 0.0000; neighbours 4 As at 2.65 Å, 4 Mn at 3.15 Å, 4 Rb at 3.63 Å
As ×2 at 0.7500 0.7500 0.1774; neighbours 4 Mn at 2.65 Å, 5 Rb at 3.46–3.76 Å
Volume 79.9 Å³ per formula unit, formation energy -1.77 eV per formula unit

MnRhAs
Space group P-62m (No. 189), 9 atoms in the conventional cell
Cell: a = 6.420 Å, c = 3.564 Å
Mn ×3 at 0.2640 0.2640 0.5000; neighbours 4 As at 2.39–2.46 Å, 6 Rh at 2.83–2.87 Å, 4 Mn at 2.94–3.56 Å
As ×1 at 0.0000 0.0000 0.0000; neighbours 6 Mn at 2.46 Å, 3 Rh at 2.48 Å
As ×2 at 0.3333 0.6667 0.5000; neighbours 3 Mn at 2.39 Å, 6 Rh at 2.67 Å
Rh ×3 at 0.3858 0.0000 0.0000; neighbours 5 As at 2.48–2.67 Å, 6 Mn at 2.83–2.87 Å, 4 Rh at 3.45 Å
Volume 42.4 Å³ per formula unit, formation energy -0.89 eV per formula unit